Relaxed crystal structures (calculated, from a machine-learned potential, ±0.05 eV/atom)

CeY4Si4
Space group P2_12_12_1 (No. 19), 36 atoms in the conventional cell
Cell: a = 7.423 Å, b = 7.719 Å, c = 14.628 Å
Ce ×4 at 0.2263 0.8206 0.1550
Y ×4 at 0.9004 0.9869 0.9995
Y ×4 at 0.9329 0.8226 0.6264
Y ×4 at 0.5694 0.1800 0.8719
Y ×4 at 0.2776 0.1810 0.3489
Si ×4 at 0.0989 0.5324 0.7116
Si ×4 at 0.3916 0.4754 0.7918
Si ×4 at 0.0168 0.6246 0.0013
Si ×4 at 0.2729 0.1069 0.9994
Volume 209.6 Å³ per formula unit, formation energy -0.845 eV/atom

Mg3Pm
Space group P6_3/mmc (No. 194), 8 atoms in the conventional cell
Cell: a = 6.728 Å, c = 5.191 Å
Pm ×2 at 0.3333 0.6667 0.7500
Mg ×6 at 0.3245 0.1623 0.7500
Volume 101.7 Å³ per formula unit, formation energy -0.104 eV/atom